## Crystal structures (calculated, from a machine-learned potential, ±0.03 eV per atom)

### BaZnSn4O8
Space group P-31m (No. 162), 14 atoms in the conventional cell
Cell: a = 5.876 Å, c = 6.766 Å
Ba ×1 at 0.0000 0.0000 0.0000
Zn ×1 at 0.0000 0.0000 0.5000
Sn ×4 at 0.3333 0.6667 0.7063
O ×6 at 0.2923 0.2923 0.6991
O ×2 at 0.3333 0.6667 0.0000
Volume 202.3 Å³ per formula unit, formation energy -24.44 eV per formula unit
Same arrangement of atoms: BaMgSn4O8

### BaZr2SnO6
Space group P1 (No. 1), 40 atoms in the conventional cell
Cell: a = 8.284 Å, b = 8.375 Å, c = 8.377 Å, α = 89.92 °, β = 89.92 °, γ = 89.82 °
Ba ×1 at 0.0041 0.0092 0.0063
Ba ×1 at 0.0046 0.0107 0.4997
Ba ×1 at 0.0051 0.4977 0.0181
Ba ×1 at 0.4995 0.0108 0.0093
Zr ×1 at 0.7515 0.2540 0.2558
Zr ×1 at 0.7544 0.2606 0.7589
Zr ×1 at 0.7516 0.7542 0.2508
Zr ×1 at 0.7476 0.7509 0.7562
Zr ×1 at 0.2518 0.2519 0.2624
Zr ×1 at 0.2494 0.2527 0.7536
Zr ×1 at 0.2492 0.7547 0.2517
Zr ×1 at 0.2520 0.7549 0.7575
Sn ×1 at 0.0072 0.5250 0.5621
Sn ×1 at 0.5346 0.0542 0.5423
Sn ×1 at 0.4966 0.4959 0.0739
Sn ×1 at 0.4984 0.5755 0.5165
O ×1 at 0.7581 0.2338 0.9960
O ×1 at 0.7341 0.2234 0.5001
O ×1 at 0.7767 0.7621 0.9922
O ×1 at 0.7101 0.7315 0.4943
O ×1 at 0.2406 0.2420 0.9951
O ×1 at 0.2478 0.2349 0.5007
O ×1 at 0.2220 0.7522 0.9953
O ×1 at 0.2825 0.7278 0.4962
O ×1 at 0.7292 0.9938 0.7321
O ×1 at 0.7507 0.9983 0.2447
O ×1 at 0.8003 0.4999 0.7417
O ×1 at 0.7334 0.4990 0.2171
O ×1 at 0.2506 0.9934 0.7532
O ×1 at 0.2467 0.9983 0.2399
O ×1 at 0.1962 0.4981 0.7408
O ×1 at 0.2690 0.4989 0.2214
O ×1 at 0.9992 0.2486 0.2438
O ×1 at 0.9966 0.2203 0.7438
O ×1 at 0.9999 0.7487 0.2640
O ×1 at 0.9985 0.7541 0.6971
O ×1 at 0.5005 0.2573 0.2201
O ×1 at 0.5009 0.2248 0.7394
O ×1 at 0.4997 0.7329 0.2090
O ×1 at 0.4990 0.7131 0.7467
Volume 145.3 Å³ per formula unit, formation energy -31.90 eV per formula unit

### Ba3Sr4O7
Space group Immm (No. 71), 28 atoms in the conventional cell
Cell: a = 3.746 Å, b = 5.314 Å, c = 26.326 Å
Ba ×4 at 0.0000 0.0000 0.8548
Ba ×2 at 0.0000 0.0000 0.0000
Sr ×4 at 0.5000 0.5000 0.7853
Sr ×4 at 0.5000 0.5000 0.9283
O ×4 at 0.5000 0.0000 0.6407
O ×2 at 0.0000 0.5000 0.0000
O ×4 at 0.0000 0.5000 0.7216
O ×4 at 0.0000 0.5000 0.5734
Volume 262.0 Å³ per formula unit, formation energy -41.26 eV per formula unit


## Crystal structure (±0.03 eV/atom)

### Ba3SrO4
Space group Pm-3m (No. 221), 8 atoms in the conventional cell
Cell: a = 5.432 Å
Ba ×3 at 0.0000 0.0000 0.5000
Sr ×1 at 0.5000 0.5000 0.5000
O ×1 at 0.0000 0.0000 0.0000
O ×3 at 0.5000 0.5000 0.0000
Volume 160.3 Å³ per formula unit, formation energy -2.881 eV/atom
Same arrangement of atoms: Mg3GaO4, NaMg3O4, TaV3N4, KMg3O4